## Relaxed crystal structure (computed, ±0.7 kcal/mol per atom)

### Ba2BN2Cl
Space group I4_132 (No. 214), 144 atoms in the conventional cell
Cell: a = 14.628 Å
Ba ×24 at 0.5000 0.2500 0.5921; neighbours 6 N at 2.71–3.68 Å, 2 Cl at 3.15 Å
Ba ×16 at 0.4681 0.9681 0.5319; neighbours 3 N at 2.72 Å, 3 Cl at 3.25 Å
Ba ×8 at 0.3750 0.6250 0.1250; neighbours 6 N at 2.98 Å
B ×24 at 0.3356 0.6250 0.9144; neighbours 2 N at 1.34 Å
N ×48 at 0.1367 0.5414 0.0602; neighbours 1 B at 1.34 Å, 5 Ba at 2.71–3.68 Å
Cl ×24 at 0.2666 0.9834 0.6250; neighbours 4 Ba at 3.15–3.25 Å
Volume 130.4 Å³ per formula unit, formation energy -226 kcal/mol